Polymorphs of Mg6MnNi (calculated, machine-learned potential, ±7 meV/atom)

1) Amm2, 153.6 Å³ per formula unit, energy above the lowest 0 meV/atom; a = 4.808 Å, b = 6.068 Å, c = 10.526 Å
   Mg (0.500, 0.263, 0.088): 2 Mn at 2.87–3.21 Å, 8 Mg at 2.87–3.19 Å, 2 Ni at 2.96 Å
   Mg (0.500, 0.000, 0.334): 10 Mg at 2.98–3.04 Å, 2 Mn at 3.04 Å
   Mg (0.000, 0.742, 0.411): 2 Ni at 2.85–3.23 Å, 8 Mg at 2.94–3.13 Å, 2 Mn at 2.96 Å
   Mg (0.000, 0.000, 0.165): 10 Mg at 2.99–3.06 Å, 2 Ni at 3.04 Å
   Mn (0.500, 0.500, 0.324): 2 Ni at 2.84 Å, 10 Mg at 2.87–3.21 Å
   Ni (0.000, 0.500, 0.179): 2 Mn at 2.84 Å, 10 Mg at 2.85–3.23 Å

2) Amm2, 152.8 Å³ per formula unit, energy above the lowest 1 meV/atom; a = 4.803 Å, b = 6.039 Å, c = 10.535 Å
   Mg (0.500, 0.749, 0.082): 8 Mg at 2.99–3.03 Å, 2 Mn at 3.03–3.05 Å, 2 Ni at 3.03 Å
   Mg (0.000, 0.243, 0.412): 8 Mg at 2.88–3.19 Å, 2 Ni at 2.94 Å, 2 Mn at 2.98 Å
   Mg (0.000, 0.500, 0.172): 2 Mn at 2.93 Å, 10 Mg at 2.97–3.10 Å
   Mg (0.000, 0.000, 0.177): 10 Mg at 2.88–3.19 Å, 2 Ni at 2.90 Å
   Mn (0.500, 0.500, 0.331): 10 Mg at 2.93–3.05 Å, 2 Ni at 3.02 Å
   Ni (0.500, 0.000, 0.332): 10 Mg at 2.90–3.04 Å, 2 Mn at 3.02 Å


Polymorphs of Li6Ni7MnO16 (±5 kcal/mol)

1) P1, 264.6 Å³ per formula unit, relative energy 1.5 kcal/mol
   Li: 6 O at 1.97–2.31 Å
   Mn: 6 O at 1.85–1.97 Å
   Ni: 6 O at 1.85–2.15 Å
   O: 2 to 3 Ni at 1.85–2.15 Å, 1 to 3 Li at 1.97–2.31 Å, 0 to 1 Mn at 1.85–1.97 Å

2) P-1, 265.0 Å³ per formula unit, relative energy 0.0 kcal/mol
   Li: 6 O at 1.95–2.31 Å
   Mn: 6 O at 1.82–1.95 Å
   Ni: 6 O at 1.85–2.09 Å
   O: 2 to 3 Ni at 1.85–2.09 Å, 1 to 3 Li at 1.95–2.31 Å, 0 to 1 Mn at 1.82–1.95 Å


Polymorphs of Li3Ni2MnO6 (±1.9 kcal/mol)

a) C2, 104.2 Å³ per formula unit, energy above the lowest 1.1 kcal/mol; a = 8.742 Å, b = 4.905 Å, c = 9.811 Å, β = 97.9 °
   Li: 4 to 6 O at 1.93–2.40 Å
   Mn: 6 O at 1.87–1.94 Å
   Ni: 6 O at 1.89–2.08 Å
   O: 2 Ni at 1.89–2.08 Å, 1 Mn at 1.87–1.94 Å, 2 to 3 Li at 1.93–2.40 Å
b) C2/m, 100.9 Å³ per formula unit, energy above the lowest 0.0 kcal/mol; a = 12.651 Å, b = 2.838 Å, c = 5.772 Å, β = 103.2 °
   Li: 6 O at 2.06–2.17 Å
   Mn: 6 O at 1.90 Å
   Ni: 6 O at 1.95–2.10 Å
   O: 0 to 2 Mn at 1.90 Å, 1 to 3 Ni at 1.95–2.10 Å, 3 Li at 2.06–2.17 Å


Polymorphs of NiMnP2O8

a) R3, 134.3 Å³ per formula unit, energy above the lowest 0.0 kcal/mol; a = 8.345 Å, c = 20.042 Å
   Mn: 6 O at 1.81–1.93 Å
   Ni: 6 O at 1.95–2.12 Å
   P: 4 O at 1.47–1.57 Å
   O: 1 P at 1.47–1.57 Å, 0 to 1 Mn at 1.81–1.93 Å, 0 to 2 Ni at 1.95–2.12 Å

b) P1, 136.4 Å³ per formula unit, energy above the lowest 25.5 kcal/mol; a = 8.243 Å, b = 8.280 Å, c = 8.361 Å, α = 119.4 °, β = 90.8 °, γ = 119.2 °
   Mn: 6 O at 1.81–2.20 Å
   Ni: 6 O at 1.84–2.10 Å
   P: 4 O at 1.48–1.57 Å
   O: 1 P at 1.48–1.57 Å, 0 to 1 Ni at 1.84–2.10 Å, 0 to 2 Mn at 1.81–2.20 Å

c) P2_1/m, 124.6 Å³ per formula unit, energy above the lowest 0.9 kcal/mol; a = 4.638 Å, b = 5.574 Å, c = 9.641 Å, β = 90.5 °
   Mn: 6 O at 1.86–1.94 Å
   Ni: 6 O at 1.93–2.14 Å
   P: 4 O at 1.48–1.58 Å
   O: 1 P at 1.48–1.58 Å, 0 to 1 Ni at 1.93–2.14 Å, 0 to 1 Mn at 1.86–1.94 Å


Polymorphs of Li3NiMn3O8 (±7 meV/atom)

A) P-1, 137.9 Å³ per formula unit, energy above the lowest 0 meV/atom; a = 5.671 Å, b = 5.764 Å, c = 5.820 Å, α = 119.3 °, β = 118.8 °, γ = 90.4 °
   Li: 6 O at 2.03–2.29 Å
   Mn: 6 O at 1.89–2.20 Å
   Ni: 6 O at 2.02–2.09 Å
   O: 2 to 3 Mn at 1.89–2.20 Å, 0 to 1 Ni at 2.02–2.09 Å, 2 to 3 Li at 2.03–2.29 Å
B) C2/m, 137.1 Å³ per formula unit, energy above the lowest 50 meV/atom; a = 10.171 Å, b = 5.659 Å, c = 5.707 Å, β = 123.4 °
   Li: 6 O at 2.05–2.35 Å
   Mn: 6 O at 1.91–2.20 Å
   Ni: 6 O at 1.99–2.05 Å
   O: 2 to 3 Mn at 1.91–2.20 Å, 2 to 3 Li at 2.05–2.35 Å, 0 to 1 Ni at 1.99–2.05 Å


Crystal structures (±0.7 kcal/mol per atom)

Mg3Ni3MnO8
Space group R-3m (No. 166), 45 atoms in the conventional cell
Cell: a = 5.905 Å, c = 14.260 Å
Mg ×9 at 0.5000 0.0000 0.0000; neighbours 6 O at 2.07–2.09 Å
Mn ×3 at 0.3333 0.6667 0.6667; neighbours 6 O at 1.90 Å
Ni ×9 at 0.1667 0.3333 0.8333; neighbours 6 O at 2.08 Å
O ×6 at 0.6667 0.3333 0.0822; neighbours 3 Mg at 2.07 Å, 3 Ni at 2.09 Å
O ×18 at 0.8473 0.6946 0.9238; neighbours 1 Mn at 1.90 Å, 2 Ni at 2.08 Å, 2 Mg at 2.09 Å
Volume 143.6 Å³ per formula unit, formation energy -744 kcal/mol

MgNi2Mn4O12
Space group P1 (No. 1), 19 atoms in the conventional cell
Cell: a = 4.886 Å, b = 4.943 Å, c = 9.636 Å, α = 78.22 °, β = 84.98 °, γ = 60.39 °
Mg ×1 at 0.5966 0.4993 0.7500; neighbours 6 O at 2.12–2.13 Å
Mn ×1 at 0.2595 0.5818 0.4834; neighbours 6 O at 1.85–1.98 Å, 1 Mn at 2.81 Å
Mn ×1 at 0.2503 0.4170 0.0164; neighbours 6 O at 1.84–1.98 Å, 1 Mn at 2.81 Å
Mn ×1 at 0.9203 0.2508 0.4842; neighbours 6 O at 1.85–1.99 Å, 1 Mn at 2.81 Å
Mn ×1 at 0.5805 0.7477 0.0160; neighbours 6 O at 1.85–1.99 Å, 1 Mn at 2.81 Å
Ni ×1 at 0.5904 0.9180 0.4852; neighbours 6 O at 1.87–2.13 Å
Ni ×1 at 0.9180 0.0807 0.0148; neighbours 6 O at 1.87–2.13 Å
O ×1 at 0.9038 0.4564 0.9074; neighbours 1 Ni at 1.90 Å, 2 Mn at 1.93–1.98 Å, 1 Mg at 2.13 Å
O ×1 at 0.9210 0.7079 0.1124; neighbours 2 Mn at 1.87 Å, 1 Ni at 1.88 Å
O ×1 at 0.5887 0.6002 0.3804; neighbours 2 Mn at 1.85 Å, 1 Ni at 2.04 Å
O ×1 at 0.9150 0.5424 0.5926; neighbours 1 Ni at 1.90 Å, 2 Mn at 1.93–1.98 Å, 1 Mg at 2.13 Å
O ×1 at 0.2730 0.8630 0.5918; neighbours 1 Ni at 1.89 Å, 2 Mn at 1.93–1.99 Å, 1 Mg at 2.13 Å
O ×1 at 0.2540 0.0408 0.1126; neighbours 1 Ni at 1.87 Å, 2 Mn at 1.87–1.89 Å
O ×1 at 0.2810 0.7598 0.8984; neighbours 2 Mn at 1.90 Å, 1 Mg at 2.12 Å, 1 Ni at 2.13 Å
O ×1 at 0.5619 0.3984 0.1194; neighbours 2 Mn at 1.84 Å, 1 Ni at 2.04 Å
O ×1 at 0.2539 0.2905 0.3877; neighbours 2 Mn at 1.87 Å, 1 Ni at 1.88 Å
O ×1 at 0.9200 0.9582 0.3874; neighbours 1 Ni at 1.87 Å, 2 Mn at 1.87–1.89 Å
O ×1 at 0.5826 0.1354 0.9082; neighbours 1 Ni at 1.89 Å, 2 Mn at 1.93–1.99 Å, 1 Mg at 2.13 Å
O ×1 at 0.5919 0.2391 0.6016; neighbours 2 Mn at 1.90 Å, 1 Mg at 2.12 Å, 1 Ni at 2.13 Å
Volume 198.0 Å³ per formula unit, formation energy -743 kcal/mol